Relaxed crystal structures (calculated, ±0.05 eV/atom)

Zr2H3P3O13
Space group C2 (No. 5), 84 atoms in the conventional cell
Cell: a = 15.167 Å, b = 8.749 Å, c = 9.375 Å, β = 122.88 °
Zr ×4; neighbours 6 O at 2.02–2.15 Å
Zr ×4; neighbours 6 O at 2.04–2.12 Å
P ×4; neighbours 4 O at 1.52–1.55 Å
P ×2; neighbours 4 O at 1.53 Å
P ×2; neighbours 4 O at 1.52–1.54 Å
P ×4; neighbours 4 O at 1.52 Å
H ×4; neighbours 1 O at 0.97 Å
H ×4; neighbours 1 O at 1.02 Å
H ×4; neighbours 1 O at 1.01 Å
O ×4; neighbours 1 P at 1.52 Å, 1 Zr at 2.08 Å
O ×4; neighbours 1 P at 1.53 Å, 1 Zr at 2.03 Å
O ×4; neighbours 1 P at 1.53 Å, 1 Zr at 2.05 Å
O ×4; neighbours 1 P at 1.53 Å, 1 Zr at 2.04 Å
O ×4; neighbours 1 P at 1.53 Å, 1 Zr at 2.04 Å
O ×4; neighbours 1 P at 1.52 Å, 1 Zr at 2.05 Å
O ×4; neighbours 3 H at 0.97–1.02 Å
O ×4; neighbours 1 P at 1.52 Å, 1 Zr at 2.02 Å
O ×4; neighbours 1 P at 1.54 Å, 1 Zr at 2.15 Å
O ×4; neighbours 1 P at 1.52 Å, 1 Zr at 2.07 Å
O ×4; neighbours 1 P at 1.53 Å, 1 Zr at 2.09 Å
O ×4; neighbours 1 P at 1.52 Å, 1 Zr at 2.07 Å
O ×4; neighbours 1 P at 1.55 Å, 1 Zr at 2.12 Å
Volume 261.2 Å³ per formula unit, formation energy -2.633 eV/atom

Li9Co5Mn2O16
Space group Pm (No. 6), 32 atoms in the conventional cell
Cell: a = 9.460 Å, b = 2.823 Å, c = 10.082 Å, β = 100.47 °
Li ×1; neighbours 6 O at 1.86–2.35 Å
Li ×1; neighbours 6 O at 1.89–2.22 Å
Li ×1; neighbours 6 O at 2.07–2.32 Å
Li ×1; neighbours 6 O at 2.00–2.26 Å
Li ×1; neighbours 6 O at 1.94–2.47 Å
Li ×1; neighbours 6 O at 1.91–2.23 Å
Li ×1; neighbours 5 O at 1.93–2.28 Å
Li ×1; neighbours 6 O at 1.94–2.29 Å
Li ×1; neighbours 6 O at 1.95–2.21 Å
Mn ×1; neighbours 6 O at 1.87–1.94 Å
Mn ×1; neighbours 6 O at 1.80–2.02 Å
Co ×1; neighbours 6 O at 1.87–1.99 Å
Co ×1; neighbours 6 O at 1.90–1.93 Å
Co ×1; neighbours 6 O at 1.75–2.48 Å
Co ×1; neighbours 6 O at 1.90–1.92 Å
Co ×1; neighbours 6 O at 1.88–1.96 Å
O ×1; neighbours 2 Mn at 1.90 Å, 1 Co at 1.96 Å, 3 Li at 2.28–2.35 Å
O ×1; neighbours 4 Li at 1.89–2.01 Å, 2 Co at 1.91 Å
O ×1; neighbours 3 Mn at 1.94 Å, 3 Li at 2.28–2.32 Å
O ×1; neighbours 3 Co at 1.92–1.99 Å, 3 Li at 2.00–2.04 Å
O ×1; neighbours 1 Mn at 1.80 Å, 3 Li at 2.09–2.47 Å, 2 Co at 2.12 Å
O ×1; neighbours 3 Co at 1.92 Å, 3 Li at 2.01–2.23 Å
O ×1; neighbours 3 Co at 1.90 Å, 2 Li at 2.08 Å
O ×1; neighbours 1 Co at 1.75 Å, 5 Li at 1.94–2.20 Å
O ×1; neighbours 3 Co at 1.90–1.95 Å, 3 Li at 2.02–2.07 Å
O ×1; neighbours 3 Mn at 1.93–2.02 Å, 3 Li at 2.15–2.26 Å
O ×1; neighbours 3 Co at 1.92 Å, 3 Li at 2.07–2.11 Å
O ×1; neighbours 2 Mn at 1.88 Å, 3 Li at 2.02–2.21 Å, 1 Co at 2.48 Å
O ×1; neighbours 3 Co at 1.88–1.91 Å, 3 Li at 2.01–2.26 Å
O ×1; neighbours 4 Li at 1.91–2.21 Å, 2 Co at 1.95 Å
O ×1; neighbours 5 Li at 1.86–1.95 Å, 1 Co at 1.87 Å
O ×1; neighbours 1 Mn at 1.87 Å, 2 Co at 1.94 Å, 3 Li at 2.22–2.29 Å
Volume 264.8 Å³ per formula unit, formation energy -1.841 eV/atom

NaIO2F2
Space group Cmcm (No. 63), 24 atoms in the conventional cell
Cell: a = 6.905 Å, b = 7.239 Å, c = 7.332 Å
Na ×4; neighbours 2 O at 2.30 Å, 4 F at 2.35 Å
I ×4; neighbours 2 O at 1.77 Å, 2 F at 2.01 Å
O ×8; neighbours 1 I at 1.77 Å, 1 Na at 2.30 Å
F ×8; neighbours 1 I at 2.01 Å, 2 Na at 2.35 Å
Volume 91.6 Å³ per formula unit, formation energy -1.495 eV/atom

Li2MnF4
Space group Pmmn (No. 59), 28 atoms in the conventional cell
Cell: a = 5.648 Å, b = 10.262 Å, c = 4.926 Å
Li ×4; neighbours 6 F at 1.87–2.19 Å
Li ×4; neighbours 6 F at 1.93–2.05 Å
Mn ×2; neighbours 6 F at 2.05–2.17 Å
Mn ×2; neighbours 6 F at 2.05–2.16 Å
F ×8; neighbours 3 Li at 1.94–2.19 Å, 2 Mn at 2.16 Å
F ×4; neighbours 3 Li at 1.87–1.93 Å, 1 Mn at 2.05 Å
F ×4; neighbours 3 Li at 1.98–1.99 Å, 1 Mn at 2.05 Å
Volume 71.4 Å³ per formula unit, formation energy -3.063 eV/atom


Relaxed crystal structures (±0.07 eV/atom)

BaCO3
Space group R32 (No. 155), 15 atoms in the conventional cell
Cell: a = 5.336 Å, c = 10.159 Å
Ba ×3 at 0.3333 0.6667 0.1667; neighbours 6 O at 2.67 Å
C ×3 at 0.6667 0.3333 0.3333; neighbours 3 O at 1.29 Å
O ×9 at 0.2410 0.2410 0.0000; neighbours 1 C at 1.29 Å, 2 Ba at 2.67 Å
Volume 83.5 Å³ per formula unit, formation energy -2.468 eV/atom
Same arrangement of atoms: RbBO3, KNO3, RbNO3, SrCO3

---

Na42Mg20Nb4Si15S21O144
Space group P1 (No. 1), 246 atoms in the conventional cell
Cell: a = 8.918 Å, b = 15.474 Å, c = 21.495 Å, α = 91.30 °, β = 91.04 °, γ = 90.03 °
Na: neighbours 6 to 8 O at 2.22–3.04 Å
Mg: neighbours 5 to 6 O at 1.91–2.55 Å
Nb: neighbours 6 O at 1.80–2.25 Å
Si: neighbours 4 O at 1.58–1.76 Å
S: neighbours 4 O at 1.44–1.54 Å
O: neighbours 0 to 1 Si at 1.58–1.76 Å, 0 to 2 Mg at 1.91–2.55 Å, 0 to 4 Na at 2.22–3.04 Å, 0 to 1 S at 1.44–1.54 Å, 0 to 1 Nb at 1.80–2.25 Å
Volume 2965.1 Å³ per formula unit, formation energy -2.423 eV/atom

---

V4GeSe8
Space group F-43m (No. 216), 52 atoms in the conventional cell
Cell: a = 10.090 Å
V ×16 at 0.6018 0.3982 0.6018; neighbours 6 Se at 2.41–2.68 Å
Ge ×4 at 0.0000 0.0000 0.0000; neighbours 4 Se at 2.40 Å
Se ×16 at 0.3673 0.3673 0.6327; neighbours 3 V at 2.41 Å
Se ×16 at 0.3629 0.8629 0.6371; neighbours 1 Ge at 2.40 Å, 3 V at 2.68 Å
Volume 256.8 Å³ per formula unit, formation energy -0.792 eV/atom
Same arrangement of atoms: GaTi4S8

---

Pb6NdF15
Space group R3m (No. 160), 66 atoms in the conventional cell
Cell: a = 4.109 Å, c = 71.834 Å
Nd ×3 at 0.3333 0.6667 0.9335; neighbours 11 F at 2.37–2.67 Å
Pb ×3 at 0.0000 0.0000 0.9822; neighbours 8 F at 2.34–2.65 Å
Pb ×3 at 0.0000 0.0000 0.6974; neighbours 8 F at 2.52–2.66 Å
Pb ×3 at 0.6667 0.3333 0.7451; neighbours 8 F at 2.53–2.56 Å
Pb ×3 at 0.3333 0.6667 0.7930; neighbours 8 F at 2.52–2.59 Å
Pb ×3 at 0.6667 0.3333 0.8886; neighbours 7 F at 2.48–2.55 Å
Pb ×3 at 0.0000 0.0000 0.8410; neighbours 8 F at 2.48–2.59 Å
F ×3 at 0.6667 0.3333 0.7097; neighbours 4 Pb at 2.53 Å
F ×3 at 0.3333 0.6667 0.6857; neighbours 4 Pb at 2.52–2.65 Å
F ×3 at 0.3333 0.6667 0.7573; neighbours 4 Pb at 2.53–2.56 Å
F ×3 at 0.0000 0.0000 0.7327; neighbours 4 Pb at 2.53 Å
F ×3 at 0.0000 0.0000 0.8050; neighbours 4 Pb at 2.52–2.59 Å
F ×3 at 0.6667 0.3333 0.7808; neighbours 4 Pb at 2.53–2.56 Å
F ×3 at 0.6667 0.3333 0.8541; neighbours 4 Pb at 2.48–2.55 Å
F ×3 at 0.3333 0.6667 0.8291; neighbours 4 Pb at 2.52–2.59 Å
F ×3 at 0.3333 0.6667 0.9003; neighbours 1 Nd at 2.38 Å, 3 Pb at 2.52 Å
F ×3 at 0.0000 0.0000 0.9496; neighbours 1 Pb at 2.34 Å, 3 Nd at 2.64 Å
F ×3 at 0.0000 0.0000 0.8755; neighbours 4 Pb at 2.48–2.55 Å
F ×3 at 0.0000 0.0000 0.9165; neighbours 3 Nd at 2.67 Å
F ×3 at 0.6667 0.3333 0.9328; neighbours 3 Nd at 2.37 Å
F ×3 at 0.0000 0.0000 0.6603; neighbours 4 Pb at 2.51–2.66 Å
F ×3 at 0.3333 0.6667 0.9673; neighbours 1 Nd at 2.43 Å, 3 Pb at 2.60 Å
Volume 350.2 Å³ per formula unit, formation energy -2.675 eV/atom

---

In4AsP3
Space group Amm2 (No. 38), 16 atoms in the conventional cell
Cell: a = 4.175 Å, b = 8.353 Å, c = 11.807 Å
In ×2 at 0.5000 0.5000 0.4997; neighbours 4 P at 2.55 Å
In ×4 at 0.0000 0.7457 0.2481; neighbours 3 P at 2.54 Å, 1 As at 2.60 Å
In ×2 at 0.5000 0.5000 0.0041; neighbours 2 P at 2.53 Å, 2 As at 2.59 Å
As ×2 at 0.0000 0.5000 0.8746; neighbours 4 In at 2.59 Å
P ×4 at 0.5000 0.2494 0.1250; neighbours 4 In at 2.53–2.56 Å
P ×2 at 0.0000 0.5000 0.3753; neighbours 4 In at 2.54 Å
Volume 205.9 Å³ per formula unit, formation energy -0.319 eV/atom

---

Pu
Space group C2/m (No. 12), 34 atoms in the conventional cell
Cell: a = 12.368 Å, b = 10.633 Å, c = 8.013 Å, β = 127.40 °
Pu ×2 at 0.5000 0.5000 0.5000; neighbours 12 Pu at 3.12–3.31 Å
Pu ×4 at 0.0000 0.7174 0.0000; neighbours 15 Pu at 2.90–4.62 Å
Pu ×4 at 0.6297 0.5000 0.2452; neighbours 15 Pu at 3.15–4.46 Å
Pu ×4 at 0.8202 0.5000 0.7401; neighbours 15 Pu at 3.00–4.54 Å
Pu ×4 at 0.9222 0.5000 0.2481; neighbours 15 Pu at 3.08–4.46 Å
Pu ×8 at 0.1418 0.2715 0.5295; neighbours 14 Pu at 3.02–3.73 Å
Pu ×8 at 0.6693 0.6549 0.9158; neighbours 14 Pu at 2.57–4.54 Å
Volume 24.6 Å³ per formula unit, formation energy 0.046 eV/atom

---

Li2UN2
Space group P-3m1 (No. 164), 5 atoms in the conventional cell
Cell: a = 3.501 Å, c = 5.490 Å
Li ×2 at 0.6667 0.3333 0.6042; neighbours 4 N at 2.06–2.22 Å
U ×1 at 0.0000 0.0000 0.0000; neighbours 6 N at 2.38 Å
N ×2 at 0.6667 0.3333 0.2281; neighbours 4 Li at 2.06–2.22 Å, 3 U at 2.38 Å
Volume 58.3 Å³ per formula unit, formation energy -1.045 eV/atom
Same arrangement of atoms: Li2CeN2, Li2RhN2, Li2ThN2

---

PuGa
Space group P4/mmm (No. 123), 2 atoms in the conventional cell
Cell: a = 3.163 Å, c = 4.293 Å
Pu ×1 at 0.0000 0.0000 0.5000; neighbours 8 Ga at 3.10 Å, 10 Pu at 3.16–4.47 Å
Ga ×1 at 0.5000 0.5000 0.0000; neighbours 8 Pu at 3.10 Å
Volume 43.0 Å³ per formula unit, formation energy -0.511 eV/atom